Crystal structures of Zr2P4O17 (computed, from a machine-learned potential, ±4 kcal/mol)

a) P2/m, 366.8 Å³ per formula unit, energy above the lowest 101.2 kcal/mol
   Zr: 6 O at 2.05–2.08 Å
   P: 4 O at 1.51–1.59 Å
   O: 0 to 1 P at 1.51–1.59 Å, 0 to 1 Zr at 2.05–2.08 Å
b) C2, 336.8 Å³ per formula unit, energy above the lowest 0.0 kcal/mol
   Zr: 6 O at 2.05–2.09 Å
   P: 4 O at 1.51–1.63 Å
   O: 0 to 2 O at 1.44 Å, 0 to 1 P at 1.51–1.63 Å, 0 to 1 Zr at 2.05–2.09 Å

---

Relaxed crystal structures (±3 kJ/mol per atom)

### ZrP2O10
Space group P1 (No. 1), 26 atoms in the conventional cell
Cell: a = 5.401 Å, b = 6.600 Å, c = 11.805 Å, α = 82.97 °, β = 77.43 °, γ = 89.93 °
Zr ×1 at 0.8281 0.7730 0.8589; neighbours 6 O at 2.01–2.14 Å
Zr ×1 at 0.1772 0.2102 0.1266; neighbours 6 O at 2.00–2.15 Å
P ×1 at 0.2400 0.7262 0.0556; neighbours 4 O at 1.52 Å
P ×1 at 0.7656 0.2548 0.9308; neighbours 4 O at 1.52–1.53 Å
P ×1 at 0.3992 0.7010 0.6833; neighbours 4 O at 1.48–1.58 Å
P ×1 at 0.5921 0.1700 0.3309; neighbours 4 O at 1.48–1.58 Å
O ×1 at 0.0785 0.7453 0.9632; neighbours 1 P at 1.53 Å, 1 Zr at 2.01 Å
O ×1 at 0.9277 0.2335 0.0231; neighbours 1 P at 1.53 Å, 1 Zr at 2.00 Å
O ×1 at 0.1841 0.5201 0.1307; neighbours 1 P at 1.52 Å, 1 Zr at 2.05 Å
O ×1 at 0.8253 0.0831 0.8547; neighbours 1 P at 1.52 Å, 1 Zr at 2.04 Å
O ×1 at 0.1796 0.8976 0.1319; neighbours 1 P at 1.52 Å, 1 Zr at 2.06 Å
O ×1 at 0.8216 0.4607 0.8565; neighbours 1 P at 1.52 Å, 1 Zr at 2.07 Å
O ×1 at 0.5199 0.7420 0.9926; neighbours 1 P at 1.53 Å, 1 Zr at 2.02 Å
O ×1 at 0.4855 0.2384 0.9940; neighbours 1 P at 1.53 Å, 1 Zr at 2.01 Å
O ×1 at 0.1413 0.7851 0.7116; neighbours 1 P at 1.48 Å, 1 Zr at 2.14 Å
O ×1 at 0.8667 0.1812 0.2766; neighbours 1 P at 1.48 Å, 1 Zr at 2.15 Å
O ×1 at 0.5920 0.7928 0.7352; neighbours 1 P at 1.48 Å, 1 Zr at 2.13 Å
O ×1 at 0.4158 0.1817 0.2507; neighbours 1 P at 1.48 Å, 1 Zr at 2.14 Å
O ×1 at 0.4180 0.4655 0.6710; neighbours 1 P at 1.58 Å
O ×1 at 0.5085 0.0261 0.4503; neighbours 1 P at 1.58 Å
O ×1 at 0.4911 0.6354 0.5574; neighbours 1 P at 1.57 Å
O ×1 at 0.5066 0.2709 0.4473; neighbours 1 P at 1.58 Å
O ×1 at 0.0401 0.7728 0.4240; neighbours 1 O at 1.21 Å
O ×1 at 0.9476 0.3142 0.5991; neighbours 1 O at 1.21 Å
O ×1 at 0.9504 0.1509 0.5628; neighbours 1 O at 1.21 Å
O ×1 at 0.0976 0.6175 0.3814; neighbours 1 O at 1.21 Å
Volume 203.8 Å³ per formula unit, formation energy -2613 kJ/mol

### Zr2P2O9
Space group C2/m (No. 12), 52 atoms in the conventional cell
Cell: a = 13.673 Å, b = 6.605 Å, c = 10.037 Å, β = 131.53 °
Zr ×4 at 0.9431 0.0000 0.0986; neighbours 6 O at 2.00–2.15 Å
Zr ×4 at 0.8161 0.5000 0.3649; neighbours 7 O at 2.05–2.31 Å
P ×4 at 0.9075 0.5000 0.1634; neighbours 4 O at 1.50–1.56 Å
P ×4 at 0.1707 0.0000 0.5451; neighbours 4 O at 1.53 Å
O ×8 at 0.1856 0.8106 0.6441; neighbours 1 P at 1.53 Å, 1 Zr at 2.05 Å
O ×8 at 0.0696 0.6885 0.8966; neighbours 1 P at 1.50 Å, 1 Zr at 2.07 Å
O ×4 at 0.0157 0.5000 0.6338; neighbours 1 P at 1.55 Å, 2 Zr at 2.23–2.29 Å
O ×4 at 0.7672 0.5000 0.0963; neighbours 1 P at 1.56 Å, 2 Zr at 2.15–2.31 Å
O ×4 at 0.2264 0.5000 0.4733; neighbours 1 P at 1.53 Å, 1 Zr at 2.06 Å
O ×4 at 0.0340 0.0000 0.3595; neighbours 1 P at 1.53 Å, 1 Zr at 2.02 Å
O ×4 at 0.3859 0.5000 0.8437; neighbours 3 Zr at 2.00–2.12 Å
Volume 169.7 Å³ per formula unit, formation energy -3985 kJ/mol

---

Isostructural JZr6P9O36, J = Ce, Pr, Nd, Sm, Eu, Gd, Tb, Dy, Ho, Er, Tm and Lu, P-3c1 (No. 165) (±0.03 eV per atom)

{"compound": "CeZr6P9O36", "a (Å)": "8.771", "c (Å)": "23.070", "J–O distance (Å)": "2.46", "formation energy (eV per formula unit)": "-161.31"}
{"compound": "PrZr6P9O36", "a (Å)": "8.775", "c (Å)": "23.011", "J–O distance (Å)": "2.44", "formation energy (eV per formula unit)": "-161.10"}
{"compound": "NdZr6P9O36", "a (Å)": "8.788", "c (Å)": "22.912", "J–O distance (Å)": "2.42", "formation energy (eV per formula unit)": "-161.10"}
{"compound": "SmZr6P9O36", "a (Å)": "8.805", "c (Å)": "22.769", "J–O distance (Å)": "2.39", "formation energy (eV per formula unit)": "-161.06"}
{"compound": "EuZr6P9O36", "a (Å)": "8.812", "c (Å)": "22.712", "J–O distance (Å)": "2.37", "formation energy (eV per formula unit)": "-160.14"}
{"compound": "GdZr6P9O36", "a (Å)": "8.821", "c (Å)": "22.625", "J–O distance (Å)": "2.36", "formation energy (eV per formula unit)": "-160.99"}
{"compound": "TbZr6P9O36", "a (Å)": "8.826", "c (Å)": "22.553", "J–O distance (Å)": "2.34", "formation energy (eV per formula unit)": "-161.05"}
{"compound": "DyZr6P9O36", "a (Å)": "8.831", "c (Å)": "22.490", "J–O distance (Å)": "2.32", "formation energy (eV per formula unit)": "-161.13"}
{"compound": "HoZr6P9O36", "a (Å)": "8.836", "c (Å)": "22.419", "J–O distance (Å)": "2.31", "formation energy (eV per formula unit)": "-161.12"}
{"compound": "ErZr6P9O36", "a (Å)": "8.838", "c (Å)": "22.369", "J–O distance (Å)": "2.29", "formation energy (eV per formula unit)": "-161.15"}
{"compound": "TmZr6P9O36", "a (Å)": "8.839", "c (Å)": "22.321", "J–O distance (Å)": "2.28", "formation energy (eV per formula unit)": "-161.12"}
{"compound": "LuZr6P9O36", "a (Å)": "8.845", "c (Å)": "22.217", "J–O distance (Å)": "2.26", "formation energy (eV per formula unit)": "-160.98"}

---

Relaxed crystal structure

### Zr2P4O17
Space group P2/m (No. 10), 23 atoms in the conventional cell
Cell: a = 7.715 Å, b = 5.394 Å, c = 9.525 Å, β = 112.27 °
Zr ×1 at 0.5000 0.0000 0.0000; neighbours 6 O at 2.06–2.08 Å
Zr ×1 at 0.5000 0.5000 0.5000; neighbours 6 O at 2.05–2.08 Å
P ×2 at 0.2769 0.5000 0.7651; neighbours 4 O at 1.51–1.59 Å
P ×2 at 0.2771 0.0000 0.2652; neighbours 4 O at 1.51–1.59 Å
O ×2 at 0.3399 0.5000 0.6330; neighbours 1 P at 1.51 Å, 1 Zr at 2.08 Å
O ×2 at 0.3402 0.0000 0.1330; neighbours 1 P at 1.51 Å, 1 Zr at 2.08 Å
O ×4 at 0.3330 0.2698 0.8620; neighbours 1 P at 1.51 Å, 1 Zr at 2.06 Å
O ×4 at 0.3334 0.7696 0.3618; neighbours 1 P at 1.51 Å, 1 Zr at 2.05 Å
O ×2 at 0.0578 0.5000 0.6698; neighbours 1 P at 1.59 Å
O ×2 at 0.0577 0.0000 0.1706; neighbours 1 P at 1.59 Å
O ×1 at 0.0000 0.0000 0.5000
Volume 366.8 Å³ per formula unit, formation energy −49.47 eV per formula unit

---

Crystal structures of Rb3Zr (±7 meV/atom)

A) I4/mmm, 229.3 Å³ per formula unit, energy above the lowest 2 meV/atom; a = 6.327 Å, c = 11.457 Å
   Rb (0.500, 0.000, 0.750): 4 Zr at 4.27 Å, 8 Rb at 4.27–4.47 Å
   Rb (0.500, 0.500, 0.000): 8 Rb at 4.27 Å, 4 Zr at 4.47 Å
   Zr (0.500, 0.500, 0.500): 12 Rb at 4.27–4.47 Å
B) Pm-3m, 230.6 Å³ per formula unit, energy above the lowest 18 meV/atom; a = 6.132 Å
   Rb (0.000, 0.500, 0.500): 8 Rb at 4.34 Å, 4 Zr at 4.34 Å
   Zr (0.000, 0.000, 0.000): 12 Rb at 4.34 Å
C) Fm-3m, 229.6 Å³ per formula unit, energy above the lowest 0 meV/atom; a = 9.720 Å
   Rb (0.250, 0.250, 0.750): 10 Rb at 4.21–4.86 Å, 4 Zr at 4.21 Å
   Rb (0.000, 0.000, 0.000): 8 Rb at 4.21 Å, 6 Zr at 4.86 Å
   Zr (0.000, 0.000, 0.500): 14 Rb at 4.21–4.86 Å

---

Relaxed crystal structures (±0.05 eV/atom)

### Rb2ZrF6
Space group P-3m1 (No. 164), 9 atoms in the conventional cell
Cell: a = 6.077 Å, c = 4.732 Å
Rb ×2 at 0.3333 0.6667 0.6966; neighbours 12 F at 2.86–3.12 Å
Zr ×1 at 0.0000 0.0000 0.0000; neighbours 6 F at 2.00 Å
F ×6 at 0.8404 0.1596 0.7688; neighbours 1 Zr at 2.00 Å, 4 Rb at 2.86–3.12 Å
Volume 151.4 Å³ per formula unit, formation energy −3.642 eV/atom

### Na6BeO4
Space group P6_3mc (No. 186), 22 atoms in the conventional cell
Cell: a = 7.191 Å, c = 5.671 Å
Na ×6 at 0.8546 0.7092 0.8906; neighbours 4 O at 2.29–2.34 Å
Na ×6 at 0.5326 0.4674 0.2134; neighbours 6 O at 2.35–2.71 Å
Be ×2 at 0.6667 0.3333 0.6062; neighbours 4 O at 1.69–1.74 Å
O ×6 at 0.7987 0.5974 0.5060; neighbours 1 Be at 1.74 Å, 7 Na at 2.29–2.48 Å
O ×2 at 0.6667 0.3333 0.9044; neighbours 1 Be at 1.69 Å, 9 Na at 2.34–2.71 Å
Volume 127.0 Å³ per formula unit, formation energy −1.750 eV/atom

### Mn4Ir7Ge6
Space group Im-3m (No. 229), 34 atoms in the conventional cell
Cell: a = 7.999 Å
Mn ×8 at 0.7500 0.7500 0.7500; neighbours 8 Ir at 2.83–3.46 Å, 6 Ge at 2.86 Å
Ge ×12 at 0.5000 0.8067 0.5000; neighbours 5 Ir at 2.45–2.53 Å, 4 Mn at 2.86 Å
Ir ×12 at 0.0000 0.5000 0.7500; neighbours 4 Ge at 2.53 Å, 4 Mn at 2.83 Å, 4 Ir at 2.83 Å
Ir ×2 at 0.0000 0.0000 0.0000; neighbours 6 Ge at 2.45 Å, 8 Mn at 3.46 Å
Volume 255.9 Å³ per formula unit, formation energy −0.342 eV/atom

### Sr2LaNbO6
Space group Pn-3 (No. 201), 40 atoms in the conventional cell, origin choice 2
Cell: a = 8.463 Å
Sr ×2 at 0.2500 0.2500 0.2500; neighbours 12 O at 2.99 Å
Sr ×6 at 0.7500 0.7500 0.2500; neighbours 8 O at 2.49–3.10 Å
La ×4 at 0.5000 0.5000 0.5000; neighbours 6 O at 2.37 Å
Nb ×4 at 0.0000 0.0000 0.0000; neighbours 6 O at 1.99 Å
O ×24 at 0.9619 0.0476 0.2273; neighbours 1 Nb at 1.99 Å, 1 La at 2.37 Å, 3 Sr at 2.49–3.10 Å
Volume 151.6 Å³ per formula unit, formation energy −3.274 eV/atom

### MgMo2WTe2Se2S2
Space group P1 (No. 1), 10 atoms in the conventional cell
Cell: a = 3.323 Å, b = 3.323 Å, c = 32.912 Å, α = 89.79 °, β = 87.61 °, γ = 60.00 °
Mg ×1 at 0.4509 0.8111 0.2413; neighbours 1 S at 2.64 Å, 1 Se at 2.82 Å
Te ×1 at 0.6444 0.2125 0.5096; neighbours 3 W at 2.69 Å
Te ×1 at 0.5842 0.2386 0.6241; neighbours 3 W at 2.69 Å
Mo ×1 at 0.1879 0.4491 0.1052; neighbours 6 Se at 2.53 Å
Mo ×1 at 0.7142 0.1751 0.3675; neighbours 6 S at 2.44 Å
W ×1 at 0.2809 0.8922 0.5669; neighbours 6 Te at 2.69 Å, 6 W at 3.32 Å
Se ×1 at 0.5476 0.7711 0.0551; neighbours 3 Mo at 2.53 Å
Se ×1 at 0.4947 0.7939 0.1556; neighbours 3 Mo at 2.53 Å, 1 Mg at 2.82 Å
S ×1 at 0.3569 0.8522 0.4131; neighbours 3 Mo at 2.44 Å
S ×1 at 0.4049 0.8314 0.3218; neighbours 3 Mo at 2.44 Å, 1 Mg at 2.64 Å
Volume 314.4 Å³ per formula unit, formation energy −0.474 eV/atom

### LaMoN3
Space group R3c (No. 161), 30 atoms in the conventional cell
Cell: a = 5.676 Å, c = 13.868 Å
La ×6 at 0.6667 0.3333 0.5906; neighbours 12 N at 2.55–3.15 Å
Mo ×6 at 0.6667 0.3333 0.8454; neighbours 6 N at 1.85–2.24 Å
N ×18 at 0.5528 1.0000 0.7374; neighbours 2 Mo at 1.85–2.24 Å, 4 La at 2.55–3.15 Å
Volume 64.5 Å³ per formula unit, formation energy −0.893 eV/atom

---

Crystal structures of Rb2ZrO3 (±4 kJ/mol)

a) Cmc2_1, 115.2 Å³ per formula unit, relative energy 0.2 kJ/mol
   Rb: 7 O at 2.79–3.63 Å
   Zr: 5 O at 1.90–2.09 Å
   O: 2 Zr at 2.09 Å, 4 Rb at 2.85–3.05 Å
   O: 1 Zr at 1.90 Å, 6 Rb at 2.79–3.63 Å
b) Cc, 122.6 Å³ per formula unit, relative energy 22.4 kJ/mol
   Rb: 5 O at 2.71–2.78 Å
   Rb: 7 O at 2.94–3.75 Å
   Zr: 5 O at 1.93–2.12 Å
   O: 2 Zr at 2.04–2.12 Å, 4 Rb at 2.74–3.58 Å
   O: 1 Zr at 1.93 Å, 5 Rb at 2.71–3.75 Å
   O: 2 Zr at 2.05–2.12 Å, 3 Rb at 2.77–3.18 Å
c) Pnma, 115.1 Å³ per formula unit, relative energy 0.0 kJ/mol
   Rb: 7 O at 2.80–3.70 Å
   Zr: 5 O at 1.90–2.09 Å
   O: 2 Zr at 2.09 Å, 4 Rb at 2.87–3.04 Å
   O: 1 Zr at 1.90 Å, 6 Rb at 2.80–3.70 Å
d) Cmce, 129.9 Å³ per formula unit, relative energy 59.7 kJ/mol
   Rb: 7 O at 2.80–3.62 Å
   Rb: 7 O at 2.80–3.20 Å
   Zr: 4 O at 1.91–2.01 Å
   O: 2 Zr at 2.01 Å, 4 Rb at 3.02–3.62 Å
   O: 1 Zr at 1.92 Å, 5 Rb at 2.80–3.18 Å
   O: 1 Zr at 1.91 Å, 5 Rb at 2.80–3.20 Å

---

Crystal structures of Zr3S4 (±7 meV/atom)

1) P1, 135.5 Å³ per formula unit, relative energy 0 meV/atom; a = 7.252 Å, b = 7.282 Å, c = 24.025 Å, α = 98.6 °, β = 90.1 °, γ = 119.8 °
   Zr: 6 S at 2.46–2.78 Å
   S: 4 to 5 Zr at 2.46–2.78 Å
2) Fd-3m, 152.1 Å³ per formula unit, relative energy 356 meV/atom; a = 10.675 Å
   Zr: 4 to 6 S at 2.43–2.60 Å
   S: 4 Zr at 2.43–2.60 Å
3) Amm2, 135.6 Å³ per formula unit, relative energy 1 meV/atom; a = 3.628 Å, b = 7.283 Å, c = 10.261 Å
   Zr: 6 S at 2.50–2.73 Å
   S: 4 to 5 Zr at 2.50–2.73 Å